Relaxed crystal structure (calculated, ±0.03 eV/atom)

### LiV4OF11
Space group P1 (No. 1), 17 atoms in the conventional cell
Cell: a = 5.048 Å, b = 5.385 Å, c = 8.699 Å, α = 73.40 °, β = 89.68 °, γ = 62.54 °
Li ×1 at 0.0556 0.8887 0.3444; neighbours 1 O at 1.94 Å, 5 F at 1.95–2.20 Å
V ×1 at 0.2530 0.4837 0.7563; neighbours 6 F at 1.89–1.99 Å
V ×1 at 0.5030 0.9942 0.5055; neighbours 6 F at 1.90–2.00 Å
V ×1 at 0.7620 0.5186 0.2413; neighbours 1 O at 1.80 Å, 5 F at 1.90–2.07 Å
V ×1 at 0.0003 0.9764 0.0069; neighbours 1 O at 1.83 Å, 5 F at 1.96–1.99 Å
O ×1 at 0.9431 0.7447 0.1896; neighbours 2 V at 1.80–1.83 Å, 1 Li at 1.94 Å
F ×1 at 0.0645 0.2265 0.4351; neighbours 2 V at 1.97–1.99 Å, 1 Li at 2.20 Å
F ×1 at 0.0648 0.2418 0.8158; neighbours 2 V at 1.90–1.99 Å
F ×1 at 0.0016 0.7450 0.8685; neighbours 2 V at 1.91–1.96 Å
F ×1 at 0.4954 0.2401 0.6258; neighbours 2 V at 1.90–1.97 Å
F ×1 at 0.5938 0.2279 0.3242; neighbours 2 V at 1.92–2.07 Å, 1 Li at 2.17 Å
F ×1 at 0.5634 0.2411 0.9366; neighbours 2 V at 1.89–1.97 Å
F ×1 at 0.4426 0.7333 0.0634; neighbours 2 V at 1.90–1.97 Å
F ×1 at 0.4407 0.7345 0.6847; neighbours 2 V at 1.91–1.95 Å
F ×1 at 0.4873 0.7572 0.3770; neighbours 2 V at 1.95–2.04 Å, 1 Li at 1.95 Å
F ×1 at 0.0119 0.2206 0.1361; neighbours 2 V at 1.98 Å, 1 Li at 2.08 Å
F ×1 at 0.9500 0.7386 0.5565; neighbours 1 Li at 1.97 Å, 2 V at 1.99 Å
Volume 198.9 Å³ per formula unit, formation energy -3.083 eV/atom